# Relaxed crystal structures (computed, ±1.2 kcal/mol per atom)

MgLuWS4
Space group Imm2 (No. 44), 28 atoms in the conventional cell
Cell: a = 6.997 Å, b = 7.640 Å, c = 10.822 Å
Lu ×4 at 0.0000 0.7448 0.5074
Mg ×2 at 0.5000 0.5000 0.3581
Mg ×2 at 0.5000 0.0000 0.6136
W ×4 at 0.1993 0.0000 0.2504
S ×4 at 0.5000 0.7881 0.2504
S ×4 at 0.7582 0.0000 0.4772
S ×4 at 0.0000 0.7439 0.2574
S ×4 at 0.7369 0.5000 0.5214
Volume 144.6 Å³ per formula unit, formation energy -225 kcal/mol

Mg2Lu3WS8
Space group R-3m (No. 166), 42 atoms in the conventional cell
Cell: a = 7.661 Å, c = 18.357 Å
Lu ×9 at 0.1667 0.8333 0.3333
Mg ×6 at 0.3333 0.6667 0.5414
W ×3 at 0.0000 0.0000 0.5000
S ×18 at 0.1554 0.8446 0.5800
S ×6 at 0.0000 0.0000 0.2558
Volume 311.0 Å³ per formula unit, formation energy -567 kcal/mol

Mg2LuSc
Space group Fm-3m (No. 225), 16 atoms in the conventional cell
Cell: a = 7.294 Å
Lu ×4 at 0.0000 0.0000 0.5000
Mg ×8 at 0.7500 0.7500 0.2500
Sc ×4 at 0.0000 0.0000 0.0000
Volume 97.0 Å³ per formula unit, formation energy -4 kcal/mol

MgLu2Se4
Space group Fd-3m (No. 227), 56 atoms in the conventional cell, origin choice 2
Cell: a = 11.394 Å
Lu ×16 at 0.5000 0.0000 0.0000
Mg ×8 at 0.8750 0.8750 0.8750
Se ×32 at 0.2553 0.9947 0.9947
Volume 184.9 Å³ per formula unit, formation energy -316 kcal/mol